# Isostructural Sm3QSb5, Q = Ti, Zr and Hf, P6_3/mcm (No. 193) (computed, from a machine-learned potential, ±1.2 kcal/mol per atom)

{"compound": "Sm3TiSb5", "a (Å)": "9.254", "c (Å)": "6.115", "volume per formula unit (Å³)": "226.8", "Q–Sb distance (Å)": "2.82", "energy of formation (kcal/mol)": "-225"}
{"compound": "Sm3ZrSb5", "a (Å)": "9.323", "c (Å)": "6.205", "volume per formula unit (Å³)": "233.5", "Q–Sb distance (Å)": "2.93", "energy of formation (kcal/mol)": "-237"}
{"compound": "Sm3HfSb5", "a (Å)": "9.315", "c (Å)": "6.190", "volume per formula unit (Å³)": "232.5", "Q–Sb distance (Å)": "2.91", "energy of formation (kcal/mol)": "-232"}

* * *

# Isostructural Sm4ACd, A = Ni, Pd and Pt, F-43m (No. 216) (±0.05 eV per atom)

compound,a (Å),volume per formula unit (Å³),A–Sm distance (Å),formation energy (eV per formula unit)
Sm4NiCd,13.607,157.4,2.81,-1.66
Sm4PdCd,13.797,164.2,2.89,-2.58
Sm4PtCd,13.806,164.5,2.87,-3.38